## Relaxed crystal structures (calculated, machine-learned potential, ±0.05 eV/atom)

### NiPdTe
Space group Pnma (No. 62), 12 atoms in the conventional cell
Cell: a = 8.304 Å, b = 3.768 Å, c = 6.252 Å
Ni ×4 at 0.3943 0.7500 0.4882; neighbours 4 Te at 2.49–2.61 Å, 2 Ni at 2.58 Å, 4 Pd at 2.74–2.82 Å
Te ×4 at 0.1567 0.7500 0.2405; neighbours 4 Ni at 2.49–2.61 Å, 5 Pd at 2.65–2.91 Å
Pd ×4 at 0.5847 0.7500 0.8463; neighbours 5 Te at 2.65–2.91 Å, 4 Ni at 2.74–2.82 Å, 2 Pd at 3.04 Å
Volume 48.9 Å³ per formula unit, formation energy -0.337 eV/atom

### LiFeV2O7
Space group Cc (No. 9), 132 atoms in the conventional cell
Cell: a = 13.417 Å, b = 8.136 Å, c = 14.311 Å, β = 96.64 °
Li ×4 at 0.6338 0.6701 0.7146; neighbours 6 O at 2.03–2.48 Å
Li ×4 at 0.3393 0.3036 0.0341; neighbours 4 O at 2.00–2.06 Å
Li ×4 at 0.5216 0.1825 0.3774; neighbours 5 O at 1.97–2.43 Å
V ×4 at 0.4243 0.0270 0.1763; neighbours 4 O at 1.65–1.81 Å
V ×4 at 0.7042 0.9644 0.3571; neighbours 5 O at 1.61–2.04 Å
V ×4 at 0.0753 0.9569 0.5150; neighbours 4 O at 1.67–1.77 Å
V ×4 at 0.6267 0.9531 0.5676; neighbours 4 O at 1.66–1.80 Å
V ×4 at 0.2748 0.9734 0.4045; neighbours 4 O at 1.67–1.79 Å
V ×4 at 0.9056 0.9601 0.2406; neighbours 4 O at 1.65–1.82 Å
Fe ×4 at 0.4990 0.8009 0.3682; neighbours 6 O at 1.91–2.07 Å
Fe ×4 at 0.3522 0.3262 0.5411; neighbours 6 O at 1.94–2.04 Å
Fe ×4 at 0.1997 0.8067 0.7119; neighbours 6 O at 1.95–2.06 Å
O ×4 at 0.4792 0.3216 0.4840; neighbours 1 V at 1.71 Å, 1 Fe at 1.97 Å, 1 Li at 2.03 Å
O ×4 at 0.3227 0.1488 0.1454; neighbours 1 V at 1.70 Å, 1 Fe at 2.03 Å, 1 Li at 2.06 Å
O ×4 at 0.2365 0.9910 0.2874; neighbours 1 V at 1.70 Å, 1 Fe at 2.00 Å, 1 Li at 2.09 Å
O ×4 at 0.8938 0.9838 0.1198; neighbours 1 V at 1.73 Å, 1 Fe at 1.96 Å, 1 Li at 2.00 Å
O ×4 at 0.4209 0.6449 0.2915; neighbours 1 V at 1.67 Å, 1 Fe at 1.91 Å
O ×4 at 0.2937 0.1621 0.4482; neighbours 1 V at 1.67 Å, 1 Fe at 1.98 Å
O ×4 at 0.5275 0.8794 0.6251; neighbours 2 V at 1.75–1.81 Å, 1 Li at 2.48 Å
O ×4 at 0.6205 0.7895 0.3039; neighbours 1 V at 1.92 Å, 2 Fe at 1.95 Å
O ×4 at 0.5924 0.9696 0.4425; neighbours 2 V at 1.80–2.04 Å, 1 Fe at 2.07 Å, 1 Li at 2.14 Å
O ×4 at 0.6749 0.1367 0.3053; neighbours 1 V at 1.61 Å, 2 Li at 2.07–2.43 Å
O ×4 at 0.6613 0.1372 0.6098; neighbours 1 V at 1.66 Å, 1 Fe at 2.03 Å
O ×4 at 0.1756 0.8781 0.4584; neighbours 2 V at 1.77–1.79 Å
O ×4 at 0.7928 0.8687 0.2785; neighbours 2 V at 1.82–1.89 Å, 1 Fe at 2.06 Å
O ×4 at 0.5044 0.3445 0.2747; neighbours 1 V at 1.65 Å, 2 Li at 1.97–2.03 Å
O ×4 at 0.4540 0.0056 0.2941; neighbours 1 V at 1.70 Å, 1 Li at 2.02 Å, 1 Fe at 2.03 Å
O ×4 at 0.5436 0.6433 0.4722; neighbours 1 V at 1.67 Å, 1 Fe at 2.00 Å
O ×4 at 0.4060 0.8421 0.1294; neighbours 1 V at 1.65 Å, 1 Fe at 1.94 Å
O ×4 at 0.7896 0.0026 0.4529; neighbours 1 V at 1.71 Å, 1 Li at 2.03 Å, 1 Fe at 2.03 Å
O ×4 at 0.1127 0.9642 0.6334; neighbours 1 V at 1.71 Å, 1 Fe at 1.99 Å, 1 Li at 2.04 Å
O ×4 at 0.3776 0.8533 0.4354; neighbours 1 V at 1.71 Å, 1 Li at 2.01 Å, 1 Fe at 2.03 Å
O ×4 at 0.7191 0.8180 0.5965; neighbours 1 V at 1.67 Å, 1 Fe at 2.04 Å, 1 Li at 2.46 Å
Volume 129.3 Å³ per formula unit, formation energy -2.245 eV/atom

### Mo3WTe4Se4
Space group P3m1 (No. 156), 12 atoms in the conventional cell
Cell: a = 3.391 Å, c = 36.203 Å
Te ×1 at 0.6667 0.3333 0.7108; neighbours 3 Mo at 2.69 Å
Te ×1 at 0.0000 0.0000 0.4118; neighbours 3 W at 2.70 Å
Te ×1 at 0.0000 0.0000 0.5144; neighbours 3 W at 2.70 Å
Te ×1 at 0.6667 0.3333 0.6086; neighbours 3 Mo at 2.69 Å
Mo ×1 at 0.6667 0.3333 0.1025; neighbours 6 Se at 2.55 Å
Mo ×1 at 0.0000 0.0000 0.2776; neighbours 6 Se at 2.55 Å
Mo ×1 at 0.0000 0.0000 0.6598; neighbours 6 Te at 2.69 Å, 6 Mo at 3.39 Å
W ×1 at 0.6667 0.3333 0.4631; neighbours 6 Te at 2.70 Å, 6 W at 3.39 Å
Se ×1 at 0.6667 0.3333 0.3225; neighbours 3 Mo at 2.55 Å
Se ×1 at 0.0000 0.0000 0.0576; neighbours 3 Mo at 2.55 Å
Se ×1 at 0.0000 0.0000 0.1475; neighbours 3 Mo at 2.55 Å
Se ×1 at 0.6667 0.3333 0.2326; neighbours 3 Mo at 2.55 Å
Volume 360.5 Å³ per formula unit, formation energy -0.447 eV/atom

### MgPm2Se4
Space group Pnma (No. 62), 28 atoms in the conventional cell
Cell: a = 13.323 Å, b = 4.063 Å, c = 14.143 Å
Pm ×4 at 0.1195 0.2500 0.0747; neighbours 6 Se at 2.85–2.97 Å
Pm ×4 at 0.1358 0.2500 0.7040; neighbours 6 Se at 2.81–3.01 Å
Mg ×4 at 0.1092 0.7500 0.4580; neighbours 5 Se at 2.64–2.75 Å
Se ×4 at 0.0036 0.7500 0.6161; neighbours 3 Mg at 2.64–2.74 Å, 2 Pm at 2.96 Å
Se ×4 at 0.0274 0.2500 0.8836; neighbours 4 Pm at 2.88–2.97 Å
Se ×4 at 0.2265 0.2500 0.2496; neighbours 3 Pm at 2.81–2.85 Å
Se ×4 at 0.2650 0.7500 0.0129; neighbours 2 Mg at 2.75 Å, 3 Pm at 2.94–3.01 Å
Volume 191.4 Å³ per formula unit, formation energy -1.921 eV/atom

### MgNi2Fe3SbP6O24
Space group R3 (No. 146), 111 atoms in the conventional cell
Cell: a = 8.519 Å, c = 21.750 Å
Mg ×3 at 0.3333 0.6667 0.0477; neighbours 6 O at 2.02–2.18 Å
Fe ×3 at 0.6667 0.3333 0.1852; neighbours 6 O at 1.93–2.12 Å
Fe ×3 at 0.3333 0.6667 0.3230; neighbours 6 O at 1.92–2.05 Å
Fe ×3 at 0.0000 0.0000 0.2540; neighbours 6 O at 1.98–2.05 Å
Ni ×3 at 0.6667 0.3333 0.3189; neighbours 6 O at 1.98–2.28 Å
Ni ×3 at 0.3333 0.6667 0.1827; neighbours 6 O at 2.16–2.25 Å
Sb ×3 at 0.0000 0.0000 0.1186; neighbours 3 O at 2.03 Å
P ×9 at 0.0006 0.6939 0.2592; neighbours 4 O at 1.52–1.55 Å
P ×9 at 0.3830 0.0416 0.0875; neighbours 4 O at 1.50–1.61 Å
O ×9 at 0.6019 0.4863 0.0345; neighbours 1 P at 1.50 Å, 1 Fe at 1.92 Å
O ×9 at 0.8248 0.5121 0.2565; neighbours 1 P at 1.52 Å, 1 Ni at 1.98 Å, 1 Fe at 2.12 Å
O ×9 at 0.0246 0.8182 0.2045; neighbours 1 P at 1.54 Å, 1 Fe at 1.98 Å
O ×9 at 0.1595 0.6590 0.2567; neighbours 1 P at 1.53 Å, 1 Fe at 2.05 Å, 1 Ni at 2.16 Å
O ×9 at 0.4458 0.1691 0.1424; neighbours 1 P at 1.52 Å, 1 Fe at 1.93 Å
O ×9 at 0.1992 0.0261 0.0607; neighbours 1 P at 1.61 Å, 1 Sb at 2.03 Å, 1 Ni at 2.28 Å
O ×9 at 0.3421 0.8530 0.1075; neighbours 1 P at 1.53 Å, 1 Mg at 2.02 Å, 1 Ni at 2.25 Å
O ×9 at 0.8191 0.0129 0.3128; neighbours 1 P at 1.55 Å, 1 Fe at 2.05 Å, 1 Mg at 2.18 Å
Volume 455.7 Å³ per formula unit, formation energy -2.131 eV/atom
Same arrangement of atoms: MgCo2Fe3SbP6O24

### Eu3DySb3
Space group Cc (No. 9), 28 atoms in the conventional cell
Cell: a = 9.590 Å, b = 13.450 Å, c = 8.312 Å, β = 124.94 °
Eu ×4 at 0.1833 0.8199 0.5083; neighbours 6 Sb at 3.18–3.46 Å, 8 Eu at 3.64–4.64 Å, 3 Dy at 3.74–4.17 Å
Eu ×4 at 0.4944 0.0011 0.8526; neighbours 6 Sb at 3.20–3.49 Å, 8 Eu at 3.63–4.62 Å, 3 Dy at 3.74–4.65 Å
Eu ×4 at 0.3941 0.2479 0.6382; neighbours 6 Sb at 3.18–3.54 Å, 8 Eu at 3.63–4.64 Å, 3 Dy at 3.73–4.58 Å
Dy ×4 at 0.4286 0.4269 0.0017; neighbours 6 Sb at 3.09–3.42 Å, 9 Eu at 3.73–4.65 Å, 2 Dy at 4.60 Å
Sb ×4 at 0.7596 0.8846 0.2515; neighbours 2 Dy at 3.09–3.33 Å, 6 Eu at 3.20–3.54 Å
Sb ×4 at 0.1705 0.0583 0.3664; neighbours 2 Dy at 3.10 Å, 6 Eu at 3.27–3.49 Å
Sb ×4 at 0.5698 0.1912 0.1313; neighbours 6 Eu at 3.18–3.51 Å, 2 Dy at 3.37–3.42 Å
Volume 219.7 Å³ per formula unit, formation energy -1.284 eV/atom